Crystal structures (computed, ±0.05 eV per atom)

### Na5Bi2C4AsO16
Space group Cc (No. 9), 112 atoms in the conventional cell
Cell: a = 14.458 Å, b = 13.807 Å, c = 9.829 Å, β = 132.57 °
Na ×4 at 0.1482 0.0486 0.6628; neighbours 7 O at 2.21–2.98 Å
Na ×4 at 0.2761 0.8257 0.6415; neighbours 5 O at 2.26–2.78 Å
Na ×4 at 0.4871 0.4234 0.7213; neighbours 6 O at 2.24–2.49 Å
Na ×4 at 0.7631 0.8202 0.8887; neighbours 6 O at 2.28–2.62 Å
Na ×4 at 0.8591 0.0442 0.8346; neighbours 5 O at 2.36–2.48 Å
Bi ×4 at 0.2409 0.7614 0.0126; neighbours 8 O at 2.22–2.82 Å
Bi ×4 at 0.5001 0.0333 0.0043; neighbours 6 O at 2.24–2.71 Å
As ×4 at 0.5065 0.6353 0.7622; neighbours 4 O at 1.67–1.70 Å
C ×4 at 0.5246 0.2446 0.9699; neighbours 3 O at 1.24–1.32 Å
C ×4 at 0.2804 0.0403 0.5112; neighbours 3 O at 1.25–1.32 Å
C ×4 at 0.6797 0.0172 0.9167; neighbours 3 O at 1.25–1.31 Å
C ×4 at 0.5014 0.2010 0.5892; neighbours 3 O at 1.28–1.30 Å
O ×4 at 0.2090 0.9005 0.8691; neighbours 1 C at 1.32 Å, 1 Bi at 2.24 Å, 2 Na at 2.49–2.58 Å
O ×4 at 0.4144 0.2344 0.8999; neighbours 1 C at 1.24 Å, 1 Na at 2.42 Å, 1 Bi at 2.80 Å
O ×4 at 0.3187 0.0750 0.6649; neighbours 1 C at 1.30 Å, 1 Na at 2.48 Å, 2 Bi at 2.52–2.55 Å
O ×4 at 0.4528 0.8678 0.9707; neighbours 1 C at 1.28 Å, 1 Bi at 2.34 Å, 1 Na at 2.48 Å
O ×4 at 0.3751 0.6839 0.6978; neighbours 1 As at 1.68 Å, 3 Na at 2.26–2.45 Å
O ×4 at 0.0641 0.0564 0.9357; neighbours 1 As at 1.69 Å, 4 Na at 2.21–2.78 Å
O ×4 at 0.3087 0.9588 0.4946; neighbours 1 C at 1.25 Å, 2 Na at 2.41–2.57 Å, 1 Bi at 2.71 Å
O ×4 at 0.5687 0.3213 0.9553; neighbours 1 C at 1.29 Å, 2 Na at 2.24–2.35 Å, 1 Bi at 2.30 Å
O ×4 at 0.5759 0.9938 0.8749; neighbours 1 C at 1.30 Å, 1 Bi at 2.24 Å
O ×4 at 0.4324 0.2676 0.5708; neighbours 1 C at 1.28 Å, 1 Na at 2.42 Å, 1 Bi at 2.45 Å
O ×4 at 0.4609 0.5665 0.5824; neighbours 1 As at 1.70 Å, 4 Na at 2.26–2.62 Å
O ×4 at 0.6189 0.7132 0.8275; neighbours 1 As at 1.67 Å, 3 Na at 2.28–2.98 Å
O ×4 at 0.6056 0.8275 0.5556; neighbours 1 C at 1.32 Å, 2 Bi at 2.29–2.57 Å, 1 Na at 2.41 Å
O ×4 at 0.6220 0.2008 0.7290; neighbours 1 C at 1.30 Å, 1 Bi at 2.22 Å
O ×4 at 0.6854 0.9928 0.7935; neighbours 1 C at 1.31 Å, 1 Bi at 2.25 Å, 2 Na at 2.37–2.53 Å
O ×4 at 0.7702 0.9414 0.5631; neighbours 1 C at 1.25 Å, 2 Na at 2.39–2.48 Å, 1 Bi at 2.82 Å
Volume 361.3 Å³ per formula unit, formation energy -46.57 eV per formula unit

### Na5Bi2C4AsO16
Space group F222 (No. 22), 224 atoms in the conventional cell
Cell: a = 14.212 Å, b = 14.577 Å, c = 14.882 Å
Na ×8 at 0.5000 0.8031 0.5000; neighbours 6 O at 2.35–2.75 Å
Na ×8 at 0.0508 0.2500 0.7500; neighbours 6 O at 2.26–2.71 Å
Na ×8 at 0.2500 0.0552 0.7500; neighbours 6 O at 2.27–2.60 Å
Na ×8 at 0.5000 0.0000 0.3022; neighbours 6 O at 2.38–2.56 Å
Na ×8 at 0.3010 0.0000 0.5000; neighbours 6 O at 2.33–2.68 Å
Bi ×16 at 0.3692 0.3740 0.3785; neighbours 6 O at 2.27–2.44 Å
As ×4 at 0.5000 0.0000 0.5000; neighbours 4 O at 1.68 Å
As ×4 at 0.7500 0.2500 0.2500; neighbours 4 O at 1.69 Å
C ×16 at 0.9071 0.0863 0.4030; neighbours 3 O at 1.26–1.30 Å
C ×16 at 0.3555 0.8537 0.6652; neighbours 3 O at 1.27–1.31 Å
O ×16 at 0.9143 0.3551 0.7327; neighbours 1 C at 1.31 Å, 1 Bi at 2.28 Å, 2 Na at 2.49 Å
O ×16 at 0.9738 0.1469 0.3999; neighbours 1 C at 1.30 Å, 1 Bi at 2.27 Å, 2 Na at 2.71–2.75 Å
O ×16 at 0.1528 0.0873 0.5344; neighbours 1 C at 1.26 Å, 1 Bi at 2.41 Å, 1 Na at 2.51 Å
O ×16 at 0.5674 0.0666 0.4337; neighbours 1 As at 1.68 Å, 3 Na at 2.33–2.38 Å
O ×16 at 0.0972 0.0236 0.6590; neighbours 1 C at 1.30 Å, 1 Bi at 2.30 Å, 2 Na at 2.56–2.60 Å
O ×16 at 0.2924 0.9162 0.6598; neighbours 1 C at 1.28 Å, 1 Bi at 2.44 Å, 2 Na at 2.50–2.68 Å
O ×16 at 0.1782 0.3201 0.6904; neighbours 1 As at 1.69 Å, 2 Na at 2.26 Å
O ×16 at 0.6370 0.7909 0.3936; neighbours 1 C at 1.27 Å, 1 Bi at 2.42 Å, 1 Na at 2.52 Å
Volume 385.4 Å³ per formula unit, formation energy -44.62 eV per formula unit

### Na5Bi2C4AsO16
Space group P1 (No. 1), 56 atoms in the conventional cell
Cell: a = 9.625 Å, b = 9.779 Å, c = 10.057 Å, α = 91.88 °, β = 115.04 °, γ = 118.30 °
Na ×1 at 0.5894 0.0925 0.2248; neighbours 4 O at 2.22–2.43 Å
Na ×1 at 0.1405 0.7297 0.6079; neighbours 6 O at 2.28–2.52 Å
Na ×1 at 0.4568 0.4373 0.9231; neighbours 6 O at 2.21–2.53 Å
Na ×1 at 0.1287 0.0779 0.7150; neighbours 6 O at 2.35–2.87 Å
Na ×1 at 0.4135 0.3633 0.6232; neighbours 6 O at 2.27–2.96 Å
Na ×1 at 0.3781 0.7288 0.8841; neighbours 5 O at 2.17–2.37 Å
Na ×1 at 0.9217 0.6401 0.7862; neighbours 6 O at 2.35–2.64 Å
Na ×1 at 0.6204 0.1930 0.5689; neighbours 6 O at 2.28–2.49 Å
Na ×1 at 0.9136 0.3213 0.9615; neighbours 6 O at 2.27–2.65 Å
Na ×1 at 0.8755 0.4126 0.2830; neighbours 5 O at 2.33–2.55 Å
Bi ×1 at 0.2612 0.2486 0.2303; neighbours 6 O at 2.16–2.71 Å
Bi ×1 at 0.2344 0.7275 0.2410; neighbours 7 O at 2.15–2.79 Å
Bi ×1 at 0.7274 0.9558 0.7641; neighbours 7 O at 2.11–2.91 Å
Bi ×1 at 0.7909 0.7747 0.3094; neighbours 7 O at 2.24–2.81 Å
As ×1 at 0.5120 0.1107 0.8763; neighbours 4 O at 1.66–1.75 Å
As ×1 at 0.0038 0.3382 0.6510; neighbours 4 O at 1.67–1.73 Å
C ×1 at 0.3073 0.4830 0.0790; neighbours 3 O at 1.24–1.31 Å
C ×1 at 0.6536 0.9066 0.4387; neighbours 3 O at 1.28 Å
C ×1 at 0.3390 0.6298 0.5332; neighbours 3 O at 1.25–1.33 Å
C ×1 at 0.6803 0.5026 0.4624; neighbours 3 O at 1.25–1.30 Å
C ×1 at 0.1744 0.9451 0.0168; neighbours 3 O at 1.24–1.34 Å
C ×1 at 0.8459 0.0004 0.0906; neighbours 3 O at 1.26–1.32 Å
C ×1 at 0.1755 0.9674 0.4124; neighbours 3 O at 1.25–1.31 Å
C ×1 at 0.8149 0.5684 0.0441; neighbours 3 O at 1.24–1.35 Å
O ×1 at 0.3020 0.0727 0.1423; neighbours 1 C at 1.34 Å, 1 Bi at 2.18 Å, 1 Na at 2.43 Å
O ×1 at 0.4132 0.5993 0.0538; neighbours 1 C at 1.24 Å, 2 Na at 2.17–2.32 Å
O ×1 at 0.5837 0.8734 0.2930; neighbours 1 C at 1.28 Å, 1 Na at 2.25 Å, 2 Bi at 2.55–2.74 Å
O ×1 at 0.1018 0.8524 0.2913; neighbours 1 C at 1.29 Å, 2 Bi at 2.32–2.81 Å
O ×1 at 0.7966 0.9035 0.5182; neighbours 1 C at 1.28 Å, 2 Bi at 2.38–2.91 Å, 1 Na at 2.51 Å
O ×1 at 0.6172 0.0942 0.7767; neighbours 1 As at 1.75 Å, 1 Bi at 2.11 Å, 2 Na at 2.34–2.40 Å
O ×1 at 0.4456 0.2337 0.8072; neighbours 1 As at 1.66 Å, 3 Na at 2.21–2.36 Å
O ×1 at 0.5734 0.9334 0.5018; neighbours 1 C at 1.29 Å, 2 Bi at 2.36–2.79 Å, 1 Na at 2.38 Å
O ×1 at 0.2781 0.3383 0.0409; neighbours 1 C at 1.31 Å, 1 Bi at 2.16 Å, 1 Na at 2.35 Å
O ×1 at 0.1847 0.6139 0.4303; neighbours 1 C at 1.33 Å, 2 Na at 2.33–2.37 Å, 1 Bi at 2.34 Å
O ×1 at 0.8329 0.6358 0.4982; neighbours 1 C at 1.30 Å, 2 Na at 2.33–2.64 Å, 1 Bi at 2.38 Å
O ×1 at 0.6773 0.1933 0.0603; neighbours 1 As at 1.67 Å, 3 Na at 2.22–2.65 Å
O ×1 at 0.3332 0.9296 0.8371; neighbours 1 As at 1.66 Å, 3 Na at 2.23–2.87 Å
O ×1 at 0.0622 0.9512 0.8999; neighbours 1 C at 1.24 Å, 2 Na at 2.41–2.64 Å
O ×1 at 0.9466 0.1104 0.0445; neighbours 1 C at 1.32 Å, 1 Na at 2.36 Å, 2 Bi at 2.38–2.52 Å
O ×1 at 0.6516 0.4397 0.5620; neighbours 1 C at 1.25 Å, 3 Na at 2.29–2.41 Å
O ×1 at 0.6900 0.8850 0.9886; neighbours 1 C at 1.26 Å, 1 Na at 2.31 Å, 1 Bi at 2.50 Å
O ×1 at 0.5596 0.4403 0.3167; neighbours 1 C at 1.30 Å, 1 Bi at 2.28 Å
O ×1 at 0.4203 0.7283 0.6680; neighbours 1 C at 1.30 Å, 2 Na at 2.37–2.50 Å, 1 Bi at 2.41 Å
O ×1 at 0.8343 0.2737 0.4670; neighbours 1 As at 1.70 Å, 3 Na at 2.35–2.49 Å
O ×1 at 0.0718 0.5266 0.7362; neighbours 1 As at 1.68 Å, 3 Na at 2.32–2.39 Å
O ×1 at 0.9144 0.0142 0.2338; neighbours 1 C at 1.28 Å, 1 Bi at 2.39 Å
O ×1 at 0.1780 0.8156 0.0254; neighbours 1 C at 1.29 Å, 1 Bi at 2.30 Å, 1 Na at 2.35 Å
O ×1 at 0.3184 0.1027 0.4544; neighbours 1 C at 1.25 Å, 2 Na at 2.28–2.53 Å, 1 Bi at 2.71 Å
O ×1 at 0.7506 0.5893 0.9163; neighbours 1 C at 1.24 Å, 3 Na at 2.40–2.96 Å
O ×1 at 0.1814 0.3292 0.6730; neighbours 1 As at 1.67 Å, 3 Na at 2.35–2.45 Å
O ×1 at 0.9071 0.2131 0.7448; neighbours 1 As at 1.73 Å, 2 Na at 2.35–2.47 Å, 1 Bi at 2.36 Å
O ×1 at 0.7529 0.5574 0.1363; neighbours 1 C at 1.28 Å, 2 Na at 2.36–2.41 Å, 1 Bi at 2.48 Å
O ×1 at 0.2221 0.4919 0.1470; neighbours 1 C at 1.30 Å, 1 Na at 2.34 Å, 2 Bi at 2.39–2.69 Å
O ×1 at 0.9524 0.5438 0.0890; neighbours 1 C at 1.35 Å, 1 Bi at 2.15 Å, 2 Na at 2.27–2.55 Å
O ×1 at 0.0862 0.9346 0.4875; neighbours 1 C at 1.31 Å, 1 Bi at 2.24 Å, 2 Na at 2.41–2.52 Å
O ×1 at 0.4014 0.5577 0.4975; neighbours 1 C at 1.25 Å, 1 Na at 2.34 Å
Volume 361.1 Å³ per formula unit, formation energy -46.99 eV per formula unit

### Na5Bi2C4AsO16
Space group P1 (No. 1), 112 atoms in the conventional cell
Cell: a = 10.090 Å, b = 10.112 Å, c = 17.185 Å, α = 105.28 °, β = 91.13 °, γ = 118.76 °
Na: neighbours 5 to 7 O at 2.16–3.03 Å
Bi: neighbours 6 to 8 O at 2.15–2.88 Å
As: neighbours 4 O at 1.67–1.70 Å
C: neighbours 3 O at 1.23–1.33 Å
O: neighbours 0 to 1 C at 1.23–1.33 Å, 0 to 2 Bi at 2.15–2.88 Å, 0 to 4 Na at 2.16–3.03 Å, 0 to 1 As at 1.67–1.70 Å
Volume 365.1 Å³ per formula unit, formation energy -46.48 eV per formula unit

### NaBiCAsO7
Space group P2_1 (No. 4), 22 atoms in the conventional cell
Cell: a = 4.606 Å, b = 7.089 Å, c = 9.909 Å, β = 94.25 °
Na ×2 at 0.1533 0.1620 0.8018; neighbours 6 O at 2.31–2.82 Å
Bi ×2 at 0.7991 0.6844 0.6806; neighbours 6 O at 2.15–2.78 Å
As ×2 at 0.6969 0.1822 0.5623; neighbours 4 O at 1.66–1.70 Å
C ×2 at 0.2554 0.8116 0.9838; neighbours 3 O at 1.25–1.28 Å
O ×2 at 0.5617 0.2113 0.9472; neighbours 1 C at 1.26 Å, 1 Na at 2.31 Å
O ×2 at 0.2415 0.8272 0.8574; neighbours 1 C at 1.25 Å, 1 Na at 2.46 Å, 1 Bi at 2.78 Å
O ×2 at 0.0766 0.8980 0.0558; neighbours 1 C at 1.28 Å, 1 Na at 2.48 Å
O ×2 at 0.8223 0.3667 0.6514; neighbours 1 As at 1.66 Å, 1 Bi at 2.27 Å, 1 Na at 2.51 Å
O ×2 at 0.8069 0.9976 0.6569; neighbours 1 As at 1.67 Å, 1 Bi at 2.23 Å, 1 Na at 2.37 Å
O ×2 at 0.2223 0.6763 0.6026; neighbours 1 As at 1.70 Å, 2 Bi at 2.15–2.71 Å
O ×2 at 0.3288 0.1848 0.5351; neighbours 1 As at 1.70 Å, 1 Bi at 2.17 Å, 1 Na at 2.82 Å
Volume 161.3 Å³ per formula unit, formation energy -15.45 eV per formula unit

### Ca3BiAs
Space group Pm-3m (No. 221), 5 atoms in the conventional cell
Cell: a = 5.495 Å
Ca ×3 at 0.0000 0.5000 0.5000; neighbours 2 As at 2.75 Å, 8 Ca at 3.89 Å, 4 Bi at 3.89 Å
Bi ×1 at 0.0000 0.0000 0.0000; neighbours 12 Ca at 3.89 Å
As ×1 at 0.5000 0.5000 0.5000; neighbours 6 Ca at 2.75 Å
Volume 165.9 Å³ per formula unit, formation energy -4.97 eV per formula unit
Same arrangement of atoms: Gd3TlC, Nd3InC, Ca3SnO, CuNi3N

### CaBiAsO5
Space group P2_12_12_1 (No. 19), 32 atoms in the conventional cell
Cell: a = 7.290 Å, b = 7.710 Å, c = 8.509 Å
Ca ×4 at 0.4978 0.1440 0.0985; neighbours 6 O at 2.37–2.49 Å
Bi ×4 at 0.7002 0.2228 0.4535; neighbours 5 O at 2.02–2.50 Å
As ×4 at 0.9625 0.5797 0.2986; neighbours 4 O at 1.67–1.70 Å
O ×4 at 0.9365 0.3919 0.4005; neighbours 1 As at 1.70 Å, 2 Bi at 2.21–2.45 Å
O ×4 at 0.8324 0.7263 0.3904; neighbours 1 As at 1.67 Å, 2 Ca at 2.38–2.49 Å
O ×4 at 0.1879 0.6213 0.3082; neighbours 1 As at 1.68 Å, 1 Ca at 2.43 Å, 1 Bi at 2.50 Å
O ×4 at 0.8932 0.5506 0.1109; neighbours 1 As at 1.69 Å, 1 Bi at 2.30 Å, 1 Ca at 2.45 Å
O ×4 at 0.5230 0.3439 0.3085; neighbours 1 Bi at 2.02 Å, 2 Ca at 2.37–2.45 Å
Volume 119.6 Å³ per formula unit, formation energy -15.66 eV per formula unit

### Hg6BiAs4Cl7
Space group Pa-3 (No. 205), 72 atoms in the conventional cell
Cell: a = 12.112 Å
Hg ×24 at 0.8050 0.0488 0.8163; neighbours 2 As at 2.50 Å, 3 Cl at 3.10–3.17 Å
Bi ×4 at 0.0000 0.0000 0.5000; neighbours 6 Cl at 2.70 Å
As ×8 at 0.2340 0.7660 0.2660; neighbours 1 As at 2.44 Å, 3 Hg at 2.50 Å
As ×8 at 0.1499 0.3501 0.6499; neighbours 1 As at 2.44 Å, 3 Hg at 2.50 Å
Cl ×24 at 0.9549 0.9456 0.2886; neighbours 1 Bi at 2.70 Å, 3 Hg at 3.10–3.17 Å
Cl ×4 at 0.5000 0.0000 0.5000
Volume 444.2 Å³ per formula unit, formation energy -10.22 eV per formula unit
Same arrangement of atoms: Hg6BiSb4Br7

Polymorphs of Ba3BiAs (±7 meV/atom)

1) Imm2, 255.8 Å³ per formula unit, relative energy 0 meV/atom; a = 4.932 Å, b = 6.591 Å, c = 15.737 Å
   Ba (0.000, 0.500, 0.611): 2 As at 3.32 Å, 2 Bi at 3.50 Å, 8 Ba at 4.36–5.05 Å
   Ba (0.000, 0.500, 0.297): 2 As at 3.37 Å, 2 Bi at 3.47 Å, 11 Ba at 4.36–5.05 Å
   Ba (0.500, 0.000, 0.388): 2 As at 3.26 Å, 2 Bi at 3.45 Å, 7 Ba at 4.36–4.93 Å
   Bi (0.500, 0.500, 0.453): 6 Ba at 3.45–3.50 Å
   As (0.000, 0.000, 0.252): 6 Ba at 3.26–3.37 Å

2) R3, 236.0 Å³ per formula unit, relative energy 13 meV/atom; a = 8.348 Å, c = 11.739 Å
   Ba (0.980, 0.583, 0.024): 2 As at 3.17–3.26 Å, 2 Bi at 3.59–3.64 Å, 6 Ba at 4.06–4.63 Å
   Bi (0.333, 0.667, 0.592): 6 Ba at 3.59–3.64 Å
   As (0.333, 0.667, 0.169): 6 Ba at 3.17–3.26 Å